Relaxed crystal structure (computed, ±3 kJ/mol per atom)

CdCu2O4
Space group I4_1/a (No. 88), 28 atoms in the conventional cell, origin choice 2
Cell: a = 5.631 Å, c = 9.335 Å
Cd ×4 at 0.0000 0.2500 0.6250; neighbours 8 O at 2.37–2.43 Å
Cu ×8 at 0.2500 0.7500 0.7500; neighbours 4 O at 1.83 Å
O ×16 at 0.6397 0.9703 0.3237; neighbours 2 Cu at 1.83 Å, 2 Cd at 2.37–2.43 Å
Volume 74.0 Å³ per formula unit, formation energy -569 kJ/mol

* * *

Relaxed crystal structures (±0.03 eV per atom)

RbCdCu4V3O13
Space group P2_1/m (No. 11), 44 atoms in the conventional cell
Cell: a = 8.386 Å, b = 6.164 Å, c = 10.777 Å, β = 97.74 °
Rb ×2 at 0.4903 0.7500 0.1099; neighbours 10 O at 2.84–3.16 Å
V ×2 at 0.8636 0.7500 0.9949; neighbours 4 O at 1.67–1.90 Å
V ×2 at 0.5338 0.7500 0.7058; neighbours 4 O at 1.66–1.74 Å
V ×2 at 0.8188 0.7500 0.3826; neighbours 4 O at 1.67–1.77 Å
Cd ×2 at 0.1944 0.7500 0.8619; neighbours 6 O at 2.20–2.45 Å
Cu ×4 at 0.1084 0.5022 0.2768; neighbours 5 O at 1.92–2.43 Å
Cu ×2 at 0.3913 0.7500 0.3974; neighbours 5 O at 1.94–2.03 Å
Cu ×2 at 0.1431 0.7500 0.5605; neighbours 5 O at 1.94–2.15 Å
O ×4 at 0.7490 0.5312 0.0138; neighbours 1 V at 1.68 Å, 1 Cd at 2.20 Å, 2 Rb at 2.84–2.86 Å
O ×2 at 0.6204 0.7500 0.3857; neighbours 1 V at 1.67 Å, 1 Cu at 1.94 Å, 1 Rb at 3.03 Å
O ×4 at 0.3460 0.0221 0.2922; neighbours 1 V at 1.73 Å, 2 Cu at 1.98–2.03 Å, 1 Rb at 2.96 Å
O ×2 at 0.4510 0.7500 0.8374; neighbours 1 V at 1.66 Å, 1 Cd at 2.20 Å, 3 Rb at 2.91–3.16 Å
O ×2 at 0.9099 0.7500 0.5346; neighbours 1 V at 1.71 Å, 1 Cu at 1.94 Å
O ×4 at 0.1266 0.4902 0.6915; neighbours 1 V at 1.77 Å, 2 Cu at 2.04–2.15 Å, 1 Cd at 2.45 Å
O ×2 at 0.3785 0.7500 0.5811; neighbours 1 V at 1.74 Å, 2 Cu at 1.96–2.00 Å
O ×2 at 0.1580 0.7500 0.3826; neighbours 4 Cu at 1.92–1.94 Å
O ×2 at 0.9278 0.7500 0.8326; neighbours 1 V at 1.90 Å, 2 Cu at 1.95 Å, 1 Cd at 2.22 Å
O ×2 at 0.0239 0.7500 0.1053; neighbours 1 V at 1.67 Å, 2 Cu at 2.43 Å
Volume 276.0 Å³ per formula unit, formation energy -38.49 eV per formula unit

Rb2CdCu9V6O26
Space group Pm (No. 6), 44 atoms in the conventional cell
Cell: a = 8.294 Å, b = 6.120 Å, c = 10.769 Å, β = 97.93 °
Rb ×1 at 0.9942 0.5000 0.6092; neighbours 10 O at 2.85–3.18 Å
Rb ×1 at 0.0179 0.0000 0.3964; neighbours 10 O at 2.87–3.15 Å
V ×1 at 0.0335 0.5000 0.2061; neighbours 4 O at 1.66–1.74 Å
V ×1 at 0.9704 0.0000 0.7874; neighbours 4 O at 1.69–1.73 Å
V ×1 at 0.3165 0.5000 0.8823; neighbours 4 O at 1.67–1.76 Å
V ×1 at 0.6799 0.0000 0.1171; neighbours 4 O at 1.66–1.77 Å
V ×1 at 0.3718 0.5000 0.5045; neighbours 4 O at 1.67–1.90 Å
V ×1 at 0.6260 0.0000 0.5016; neighbours 4 O at 1.67–1.92 Å
Cd ×1 at 0.6948 0.5000 0.3615; neighbours 6 O at 2.18–2.42 Å
Cu ×1 at 0.8878 0.5000 0.8936; neighbours 5 O at 1.91–2.08 Å
Cu ×1 at 0.1088 0.0000 0.1023; neighbours 5 O at 1.92–2.03 Å
Cu ×1 at 0.6420 0.5000 0.0585; neighbours 5 O at 1.92–2.14 Å
Cu ×1 at 0.3550 0.0000 0.9374; neighbours 5 O at 1.94–2.12 Å
Cu ×2 at 0.3926 0.2480 0.2249; neighbours 5 O at 1.93–2.32 Å
Cu ×2 at 0.6014 0.7479 0.7710; neighbours 5 O at 1.93–2.31 Å
Cu ×1 at 0.3048 0.0000 0.6418; neighbours 6 O at 1.94–2.39 Å
O ×1 at 0.6552 0.5000 0.8794; neighbours 4 Cu at 1.91–1.95 Å
O ×1 at 0.3437 0.0000 0.1158; neighbours 4 Cu at 1.93 Å
O ×1 at 0.4077 0.5000 0.0353; neighbours 1 V at 1.71 Å, 1 Cu at 1.92 Å
O ×1 at 0.5910 0.0000 0.9639; neighbours 1 V at 1.71 Å, 1 Cu at 1.94 Å
O ×1 at 0.5395 0.5000 0.6102; neighbours 1 V at 1.67 Å, 2 Cu at 2.31 Å
O ×1 at 0.4717 0.0000 0.3844; neighbours 1 V at 1.67 Å, 2 Cu at 2.32 Å
O ×1 at 0.4259 0.5000 0.3383; neighbours 1 V at 1.90 Å, 2 Cu at 1.96 Å, 1 Cd at 2.21 Å
O ×1 at 0.5431 0.0000 0.6599; neighbours 1 V at 1.92 Å, 3 Cu at 1.96 Å
O ×2 at 0.1541 0.2706 0.2100; neighbours 1 V at 1.72 Å, 2 Cu at 1.97–2.03 Å, 1 Rb at 2.94 Å
O ×2 at 0.8445 0.7746 0.7809; neighbours 1 V at 1.73 Å, 2 Cu at 2.01–2.08 Å, 1 Rb at 2.90 Å
O ×2 at 0.3688 0.2585 0.8079; neighbours 1 V at 1.76 Å, 3 Cu at 2.02–2.39 Å
O ×2 at 0.6278 0.7571 0.1917; neighbours 1 V at 1.77 Å, 2 Cu at 2.03–2.14 Å, 1 Cd at 2.42 Å
O ×1 at 0.9523 0.5000 0.3390; neighbours 1 V at 1.66 Å, 1 Cd at 2.18 Å, 3 Rb at 2.88–3.15 Å
O ×1 at 0.0773 0.0000 0.6649; neighbours 1 V at 1.69 Å, 1 Cu at 1.94 Å, 3 Rb at 2.87–3.18 Å
O ×1 at 0.8793 0.5000 0.0785; neighbours 1 V at 1.74 Å, 2 Cu at 1.95–2.00 Å
O ×1 at 0.1153 0.0000 0.9194; neighbours 1 V at 1.73 Å, 2 Cu at 1.97 Å
O ×1 at 0.1161 0.5000 0.8855; neighbours 1 V at 1.67 Å, 1 Cu at 1.91 Å, 1 Rb at 3.01 Å
O ×1 at 0.8801 0.0000 0.1157; neighbours 1 V at 1.66 Å, 1 Cu at 1.92 Å, 1 Rb at 3.08 Å
O ×2 at 0.2640 0.2747 0.5307; neighbours 1 V at 1.69 Å, 1 Cu at 2.06 Å, 2 Rb at 2.85–2.88 Å
O ×2 at 0.7460 0.7825 0.4882; neighbours 1 V at 1.68 Å, 1 Cd at 2.21 Å, 2 Rb at 2.86–2.91 Å
Volume 541.4 Å³ per formula unit, formation energy -75.44 eV per formula unit

CdCu2S2O8
Space group P2_1 (No. 4), 26 atoms in the conventional cell
Cell: a = 5.572 Å, b = 8.230 Å, c = 8.003 Å, β = 92.48 °
Cd ×2 at 0.7503 0.9718 0.6733; neighbours 6 O at 2.18–2.49 Å
Cu ×2 at 0.6396 0.1535 0.2698; neighbours 4 O at 1.79–1.90 Å
Cu ×2 at 0.8543 0.8523 0.2382; neighbours 4 O at 1.79–1.88 Å
S ×2 at 0.3309 0.8232 0.3869; neighbours 3 O at 1.51–1.56 Å
S ×2 at 0.1659 0.1802 0.1064; neighbours 3 O at 1.51–1.57 Å
O ×2 at 0.1784 0.5097 0.6079; neighbours 2 Cu at 1.80–1.82 Å, 1 Cd at 2.32 Å
O ×2 at 0.3380 0.4905 0.8764; neighbours 2 Cu at 1.79 Å
O ×2 at 0.5153 0.1909 0.6832; neighbours 1 S at 1.51 Å, 1 Cd at 2.23 Å
O ×2 at 0.9927 0.8012 0.8040; neighbours 1 S at 1.53 Å, 1 Cd at 2.18 Å
O ×2 at 0.6027 0.3267 0.4234; neighbours 1 S at 1.55 Å, 1 Cu at 1.90 Å, 1 Cd at 2.40 Å
O ×2 at 0.8967 0.6925 0.0789; neighbours 1 S at 1.51 Å, 1 Cu at 1.85 Å
O ×2 at 0.9216 0.2404 0.6213; neighbours 1 S at 1.56 Å, 1 Cu at 1.88 Å, 1 Cd at 2.45 Å
O ×2 at 0.5847 0.7672 0.8661; neighbours 1 S at 1.57 Å, 1 Cu at 1.87 Å, 1 Cd at 2.49 Å
Volume 183.3 Å³ per formula unit, formation energy -12.56 eV per formula unit

Sr2Cd2CuS2O2
Space group P2/m (No. 10), 9 atoms in the conventional cell
Cell: a = 3.923 Å, b = 3.836 Å, c = 12.000 Å, β = 98.33 °
Sr ×2 at 0.5630 0.5000 0.1407; neighbours 4 O at 2.54–2.58 Å, 4 S at 3.09–3.14 Å
Cd ×2 at 0.2521 0.5000 0.4078; neighbours 2 S at 2.58 Å, 1 Cd at 2.73 Å
Cu ×1 at 0.0000 0.0000 0.0000; neighbours 4 O at 1.92–1.96 Å
S ×2 at 0.8912 0.0000 0.7349; neighbours 2 Cd at 2.58 Å, 4 Sr at 3.09–3.14 Å
O ×1 at 0.0000 0.5000 0.0000; neighbours 2 Cu at 1.92 Å, 4 Sr at 2.57 Å
O ×1 at 0.5000 0.0000 0.0000; neighbours 2 Cu at 1.96 Å, 4 Sr at 2.54 Å
Volume 178.7 Å³ per formula unit, formation energy -14.07 eV per formula unit